Crystal structure (computed, from a machine-learned potential, ±0.03 eV/atom)

CdCl2
Space group P-4m2 (No. 115), 3 atoms in the conventional cell
Cell: a = 4.030 Å, c = 5.100 Å
Cd ×1 at 0.0000 0.0000 0.0000
Cl ×2 at 0.5000 0.0000 0.7210
Volume 82.8 Å³ per formula unit, formation energy −1.276 eV/atom

* * *

Crystal structures (±0.05 eV/atom)

CdCl2
Space group P-3m1 (No. 164), 3 atoms in the conventional cell
Cell: a = 3.816 Å, c = 5.778 Å
Cd ×1 at 0.0000 0.0000 0.0000; neighbours 6 Cl at 2.62 Å
Cl ×2 at 0.3333 0.6667 0.2460; neighbours 3 Cd at 2.62 Å
Volume 72.9 Å³ per formula unit, formation energy −1.362 eV/atom
Same arrangement of atoms: VCl2, HfS2, Nb2N, CdI2

CsCdCl3
Space group P6_3/mmc (No. 194), 30 atoms in the conventional cell
Cell: a = 7.344 Å, c = 18.309 Å
Cs ×4 at 0.6667 0.3333 0.5865; neighbours 12 Cl at 3.67–3.75 Å
Cs ×2 at 0.0000 0.0000 0.7500; neighbours 12 Cl at 3.67–3.73 Å
Cd ×4 at 0.3333 0.6667 0.8389; neighbours 6 Cl at 2.58–2.63 Å
Cd ×2 at 0.0000 0.0000 0.0000; neighbours 6 Cl at 2.59 Å
Cl ×12 at 0.1658 0.3316 0.5819; neighbours 2 Cd at 2.58 Å, 4 Cs at 3.67–3.75 Å
Cl ×6 at 0.4953 0.5047 0.7500; neighbours 2 Cd at 2.63 Å, 4 Cs at 3.67–3.70 Å
Volume 142.5 Å³ per formula unit, formation energy −1.807 eV/atom
Same arrangement of atoms: Na3IO, RbZnF3, RbMgH3, RbCoF3

CdCuH8Cl4O4
Space group P-1 (No. 2), 18 atoms in the conventional cell
Cell: a = 3.840 Å, b = 7.042 Å, c = 8.638 Å, α = 87.86 °, β = 82.86 °, γ = 74.93 °
Cd ×1 at 0.0000 0.0000 0.5000; neighbours 6 Cl at 2.58–2.65 Å
Cu ×1 at 0.5000 0.0000 0.0000; neighbours 2 O at 1.93 Å, 4 Cl at 2.32–2.84 Å
H ×2 at 0.1497 0.3349 0.1123; neighbours 1 O at 0.98 Å
H ×2 at 0.2180 0.4301 0.6993; neighbours 1 O at 0.97 Å
H ×2 at 0.3507 0.3576 0.9453; neighbours 1 O at 0.98 Å
H ×2 at 0.3884 0.5893 0.7478; neighbours 1 O at 0.97 Å
Cl ×2 at 0.0642 0.9442 0.1945; neighbours 2 Cu at 2.32–2.84 Å, 1 Cd at 2.65 Å
Cl ×2 at 0.3753 0.2572 0.4716; neighbours 2 Cd at 2.58–2.64 Å
O ×2 at 0.3708 0.2787 0.0419; neighbours 2 H at 0.98 Å, 1 Cu at 1.93 Å
O ×2 at 0.2329 0.5061 0.7886; neighbours 2 H at 0.97 Å
Volume 223.8 Å³ per formula unit, formation energy −1.112 eV/atom

CdHCl3
Space group Pm-3m (No. 221), 5 atoms in the conventional cell
Cell: a = 5.044 Å
Cd ×1 at 0.5000 0.5000 0.5000; neighbours 6 Cl at 2.52 Å
H ×1 at 0.0000 0.0000 0.0000
Cl ×3 at 0.0000 0.5000 0.5000; neighbours 2 Cd at 2.52 Å
Volume 128.3 Å³ per formula unit, formation energy 0.082 eV/atom